## Crystal structure (computed, ±0.7 kcal/mol per atom)

### Cs2Se
Space group C2/m (No. 12), 12 atoms in the conventional cell
Cell: a = 7.605 Å, b = 7.626 Å, c = 8.975 Å, β = 90.18 °
Cs ×4 at 0.5000 0.2501 0.0000
Cs ×4 at 0.2507 0.5000 0.3662
Se ×4 at 0.2512 0.0000 0.2490
Volume 130.1 Å³ per formula unit, formation energy -87 kcal/mol